# Relaxed crystal structure (computed, ±1.2 kcal/mol per atom)

### La3Pd4Sn6
Space group Pnma (No. 62), 52 atoms in the conventional cell
Cell: a = 16.801 Å, b = 4.621 Å, c = 15.460 Å
La ×4 at 0.6401 0.2500 0.3850; neighbours 7 Pd at 3.43–4.17 Å, 9 Sn at 3.45–3.62 Å, 5 La at 4.12–4.82 Å
La ×4 at 0.8522 0.2500 0.5185; neighbours 9 Sn at 3.26–3.66 Å, 6 Pd at 3.33–3.53 Å, 4 La at 4.12–4.62 Å
La ×4 at 0.8824 0.2500 0.2526; neighbours 9 Sn at 3.34–3.71 Å, 7 Pd at 3.46–3.77 Å, 5 La at 4.14–4.82 Å
Sn ×4 at 0.5248 0.2500 0.0837; neighbours 3 Pd at 2.62–2.85 Å, 3 Sn at 3.00–3.30 Å, 4 La at 3.26–3.48 Å
Sn ×4 at 0.6737 0.2500 0.6086; neighbours 4 Pd at 2.68–2.71 Å, 4 Sn at 3.25–3.42 Å, 4 La at 3.31–3.50 Å
Sn ×4 at 0.6863 0.2500 0.1663; neighbours 3 Pd at 2.59–2.73 Å, 5 Sn at 3.00–3.42 Å, 4 La at 3.31–3.56 Å
Sn ×4 at 0.7077 0.2500 0.8819; neighbours 3 Pd at 2.62–2.70 Å, 6 La at 3.29–3.45 Å
Sn ×4 at 0.9455 0.2500 0.7326; neighbours 3 Pd at 2.59–2.69 Å, 4 Sn at 3.30–3.36 Å, 5 La at 3.60–3.71 Å
Sn ×4 at 0.9461 0.2500 0.0386; neighbours 4 Pd at 2.63–2.70 Å, 4 Sn at 3.17–3.25 Å, 4 La at 3.47–3.62 Å
Pd ×4 at 0.5144 0.2500 0.6176; neighbours 5 Sn at 2.59–2.70 Å, 5 La at 3.48–4.17 Å
Pd ×4 at 0.5479 0.2500 0.9008; neighbours 5 Sn at 2.62–2.85 Å, 5 La at 3.39–3.52 Å
Pd ×4 at 0.7856 0.2500 0.7350; neighbours 5 Sn at 2.59–2.71 Å, 5 La at 3.50–3.66 Å
Pd ×4 at 0.7898 0.2500 0.0305; neighbours 5 Sn at 2.63–2.73 Å, 5 La at 3.33–3.77 Å
Volume 300.0 Å³ per formula unit, formation energy -282 kcal/mol